Crystal structure (computed, from a machine-learned potential, ±0.7 kcal/mol per atom)

Li9Co5Mn2O16
Space group Pm (No. 6), 32 atoms in the conventional cell
Cell: a = 4.952 Å, b = 2.814 Å, c = 18.540 Å, β = 94.23 °
Li ×1 at 0.6203 0.5000 0.8731
Li ×1 at 0.7670 0.0000 0.7613
Li ×1 at 0.8754 0.5000 0.6283
Li ×1 at 0.9898 0.0000 0.4956
Li ×1 at 0.1238 0.5000 0.3710
Li ×1 at 0.2513 0.0000 0.2473
Li ×1 at 0.3840 0.5000 0.1241
Li ×1 at 0.4959 0.0000 0.9977
Li ×1 at 0.1231 0.0000 0.8726
Mn ×1 at 0.0093 0.5000 0.9981
Mn ×1 at 0.3712 0.0000 0.6242
Co ×1 at 0.2484 0.5000 0.7525
Co ×1 at 0.4957 0.5000 0.4981
Co ×1 at 0.6223 0.0000 0.3745
Co ×1 at 0.7513 0.5000 0.2510
Co ×1 at 0.8777 0.0000 0.1273
O ×1 at 0.8299 0.0000 0.9467
O ×1 at 0.9576 0.5000 0.8072
O ×1 at 0.0905 0.0000 0.6851
O ×1 at 0.2070 0.5000 0.5635
O ×1 at 0.3374 0.0000 0.4397
O ×1 at 0.4657 0.5000 0.3158
O ×1 at 0.5946 0.0000 0.1924
O ×1 at 0.7195 0.5000 0.0698
O ×1 at 0.4201 0.0000 0.8045
O ×1 at 0.5375 0.5000 0.6786
O ×1 at 0.6561 0.0000 0.5577
O ×1 at 0.7787 0.5000 0.4346
O ×1 at 0.9079 0.0000 0.3111
O ×1 at 0.0367 0.5000 0.1874
O ×1 at 0.1609 0.0000 0.0630
O ×1 at 0.2935 0.5000 0.9463
Volume 257.7 Å³ per formula unit, formation energy −1386 kcal/mol